# TiZn3 polymorphs (calculated, machine-learned potential, ±7 meV/atom)

A) P6_3/mmc, 59.2 Å³ per formula unit, energy above the lowest 3 meV/atom; a = 5.617 Å, c = 4.333 Å
   Ti (0.667, 0.333, 0.250): 12 Zn at 2.72–2.81 Å, 6 Ti at 3.90 Å
   Zn (0.329, 0.165, 0.750): 8 Zn at 2.69–2.84 Å, 4 Ti at 2.72–2.81 Å

B) Pm-3m, 59.8 Å³ per formula unit, energy above the lowest 0 meV/atom; a = 3.911 Å
   Ti (0.500, 0.500, 0.500): 12 Zn at 2.77 Å, 6 Ti at 3.91 Å
   Zn (0.500, 0.000, 0.000): 4 Ti at 2.77 Å, 8 Zn at 2.77 Å


# Crystal structures (±1.2 kcal/mol per atom)

### LiZn2Ti2P2O10
Space group P1 (No. 1), 17 atoms in the conventional cell
Cell: a = 5.534 Å, b = 5.602 Å, c = 7.331 Å, α = 108.73 °, β = 109.97 °, γ = 92.92 °
Li ×1 at 0.5336 0.5941 0.2762; neighbours 4 O at 1.94–2.13 Å
Ti ×1 at 0.0042 0.5024 0.5137; neighbours 6 O at 1.87–2.25 Å
Ti ×1 at 0.9839 0.4787 0.9983; neighbours 6 O at 2.08–2.28 Å
Zn ×1 at 0.8685 0.9302 0.2549; neighbours 4 O at 1.90–2.04 Å
Zn ×1 at 0.3118 0.1752 0.7959; neighbours 4 O at 1.83–2.06 Å
P ×1 at 0.3651 0.0987 0.2417; neighbours 4 O at 1.52–1.56 Å
P ×1 at 0.6311 0.8546 0.7570; neighbours 4 O at 1.51–1.56 Å
O ×1 at 0.2887 0.2319 0.0806; neighbours 1 P at 1.55 Å, 1 Zn at 2.06 Å, 1 Li at 2.13 Å, 1 Ti at 2.28 Å
O ×1 at 0.2045 0.1925 0.3802; neighbours 1 P at 1.56 Å, 1 Zn at 2.04 Å, 1 Ti at 2.25 Å
O ×1 at 0.7444 0.7687 0.9416; neighbours 1 P at 1.53 Å, 1 Zn at 2.02 Å, 1 Ti at 2.20 Å
O ×1 at 0.7316 0.7316 0.5874; neighbours 1 P at 1.51 Å, 1 Li at 2.02 Å, 1 Ti at 2.13 Å
O ×1 at 0.3264 0.7999 0.6669; neighbours 1 P at 1.56 Å, 1 Zn at 2.03 Å, 1 Ti at 2.08 Å
O ×1 at 0.6825 0.1514 0.8370; neighbours 1 P at 1.55 Å, 1 Zn at 1.99 Å, 1 Ti at 2.12 Å
O ×1 at 0.6646 0.1831 0.3592; neighbours 1 P at 1.55 Å, 1 Zn at 1.98 Å, 1 Ti at 2.22 Å
O ×1 at 0.3107 0.8074 0.1558; neighbours 1 P at 1.52 Å, 1 Li at 1.95 Å, 1 Ti at 2.21 Å
O ×1 at 0.0862 0.3934 0.7399; neighbours 1 Zn at 1.83 Å, 2 Ti at 1.87–2.08 Å
O ×1 at 0.8804 0.5970 0.2663; neighbours 1 Zn at 1.90 Å, 1 Li at 1.94 Å, 2 Ti at 1.96–2.14 Å
Volume 199.0 Å³ per formula unit, formation energy -959 kcal/mol

### BaPtSi3
Space group I4mm (No. 107), 10 atoms in the conventional cell
Cell: a = 4.391 Å, c = 9.990 Å
Ba ×2 at 0.5000 0.5000 0.1006; neighbours 13 Si at 3.27–3.95 Å, 5 Pt at 3.44–3.51 Å, 4 Ba at 4.39 Å
Si ×2 at 0.5000 0.5000 0.4964; neighbours 1 Pt at 2.52 Å, 4 Si at 2.60 Å, 5 Ba at 3.27–3.95 Å
Si ×4 at 0.5000 0.0000 0.3564; neighbours 2 Pt at 2.44 Å, 2 Si at 2.60 Å, 4 Ba at 3.28–3.37 Å
Pt ×2 at 0.0000 0.0000 0.2489; neighbours 5 Si at 2.44–2.52 Å, 5 Ba at 3.44–3.51 Å
Volume 96.3 Å³ per formula unit, formation energy -72 kcal/mol

### Sb4Cl13F7
Space group P1 (No. 1), 24 atoms in the conventional cell
Cell: a = 7.255 Å, b = 9.602 Å, c = 9.772 Å, α = 83.82 °, β = 69.78 °, γ = 69.36 °
Sb ×1 at 0.0274 0.7270 0.1650; neighbours 3 F at 1.87–2.07 Å, 3 Cl at 2.27 Å
Sb ×1 at 0.9220 0.2696 0.8317; neighbours 3 F at 1.87–2.08 Å, 3 Cl at 2.27–2.29 Å
Sb ×1 at 0.2554 0.8251 0.7294; neighbours 2 F at 2.12 Å, 4 Cl at 2.28 Å
Sb ×1 at 0.7870 0.1746 0.2682; neighbours 3 F at 1.86–2.06 Å, 3 Cl at 2.28 Å
Cl ×1 at 0.9291 0.6898 0.4104; neighbours 1 Sb at 2.28 Å
Cl ×1 at 0.0266 0.3094 0.5867; neighbours 1 Sb at 2.28 Å
Cl ×1 at 0.7090 0.7750 0.1393; neighbours 1 Sb at 2.29 Å
Cl ×1 at 0.6243 0.2233 0.8542; neighbours 1 Sb at 2.29 Å
Cl ×1 at 0.3557 0.9081 0.4970; neighbours 1 Sb at 2.28 Å
Cl ×1 at 0.7352 0.0953 0.5022; neighbours 1 Sb at 2.28 Å
Cl ×1 at 0.4446 0.5769 0.6950; neighbours 1 Sb at 2.29 Å
Cl ×1 at 0.6764 0.4257 0.3035; neighbours 1 Sb at 2.28 Å
Cl ×1 at 0.1825 0.4871 0.0820; neighbours 1 Sb at 2.27 Å
Cl ×1 at 0.7688 0.5077 0.9191; neighbours 1 Sb at 2.27 Å
Cl ×1 at 0.4713 0.8903 0.8130; neighbours 1 Sb at 2.28 Å
Cl ×1 at 0.9546 0.8039 0.7247; neighbours 1 Sb at 2.28 Å
Cl ×1 at 0.4886 0.1647 0.2458; neighbours 1 Sb at 2.28 Å
F ×1 at 0.1149 0.7974 0.9559; neighbours 2 Sb at 2.04–2.12 Å
F ×1 at 0.8768 0.1964 0.0449; neighbours 2 Sb at 2.06–2.08 Å
F ×1 at 0.9223 0.9555 0.1983; neighbours 2 Sb at 2.06 Å
F ×1 at 0.0576 0.0456 0.7981; neighbours 2 Sb at 2.03–2.12 Å
F ×1 at 0.2752 0.7499 0.1584; neighbours 1 Sb at 1.87 Å
F ×1 at 0.1797 0.2497 0.8464; neighbours 1 Sb at 1.87 Å
F ×1 at 0.0662 0.1519 0.2307; neighbours 1 Sb at 1.86 Å
Volume 597.7 Å³ per formula unit, formation energy -758 kcal/mol


# Crystal structure (±0.03 eV/atom)

### ZnTiPO5
Space group P-1 (No. 2), 16 atoms in the conventional cell
Cell: a = 5.191 Å, b = 5.533 Å, c = 7.140 Å, α = 106.89 °, β = 107.00 °, γ = 96.58 °
Ti ×1 at 0.5000 0.0000 0.5000; neighbours 6 O at 1.93–2.12 Å
Ti ×1 at 0.5000 0.0000 0.0000; neighbours 6 O at 1.92–2.15 Å
Zn ×2 at 0.2452 0.3740 0.7405; neighbours 5 O at 1.91–2.21 Å
P ×2 at 0.8265 0.6195 0.7427; neighbours 4 O at 1.53–1.55 Å
O ×2 at 0.6184 0.6516 0.8601; neighbours 1 P at 1.55 Å, 1 Zn at 2.10 Å, 1 Ti at 2.15 Å
O ×2 at 0.7471 0.7370 0.5703; neighbours 1 P at 1.53 Å, 1 Ti at 2.12 Å, 1 Zn at 2.14 Å
O ×2 at 0.1717 0.6699 0.3514; neighbours 1 P at 1.55 Å, 1 Zn at 2.03 Å, 1 Ti at 2.11 Å
O ×2 at 0.8756 0.2683 0.1104; neighbours 1 P at 1.53 Å, 1 Ti at 2.09 Å, 1 Zn at 2.21 Å
O ×2 at 0.6012 0.9233 0.2536; neighbours 1 Zn at 1.91 Å, 2 Ti at 1.92 Å
Volume 91.6 Å³ per formula unit, formation energy -2.604 eV/atom